## Crystal structures (computed, ±5 kJ/mol per atom)

BaCaLaSbO6
Space group Pnnn (No. 48), 40 atoms in the conventional cell
Cell: a = 8.443 Å, b = 8.446 Å, c = 8.455 Å
Ba ×2; neighbours 12 O at 2.88–3.14 Å
Ba ×2; neighbours 12 O at 2.62–3.57 Å
Ca ×2; neighbours 8 O at 2.43–3.04 Å
Ca ×2; neighbours 4 O at 2.40 Å
La ×4; neighbours 6 O at 2.32–2.39 Å
Sb ×4; neighbours 6 O at 1.97–2.00 Å
O ×8; neighbours 1 Sb at 1.97 Å, 1 La at 2.32 Å, 2 Ba at 2.62–2.99 Å, 1 Ca at 3.04 Å
O ×8; neighbours 1 Sb at 2.00 Å, 1 La at 2.39 Å, 1 Ca at 2.43 Å, 2 Ba at 2.88–3.57 Å
O ×8; neighbours 1 Sb at 2.00 Å, 1 La at 2.39 Å, 1 Ca at 2.40 Å, 2 Ba at 2.97–3.14 Å
Volume 150.7 Å³ per formula unit, formation energy -2789 kJ/mol

Li2BaCa
Space group Amm2 (No. 38), 8 atoms in the conventional cell
Cell: a = 5.069 Å, b = 4.595 Å, c = 13.029 Å
Ba ×2; neighbours 7 Li at 3.59–3.72 Å, 6 Ca at 4.32–4.64 Å, 4 Ba at 4.60–5.07 Å
Li ×2; neighbours 2 Li at 3.03 Å, 2 Ca at 3.49 Å, 4 Ba at 3.65 Å
Li ×2; neighbours 2 Li at 3.03 Å, 4 Ca at 3.55 Å, 3 Ba at 3.59–3.72 Å
Ca ×2; neighbours 6 Li at 3.49–3.55 Å, 6 Ba at 4.32–4.64 Å
Volume 151.8 Å³ per formula unit, formation energy 12 kJ/mol